# Relaxed crystal structures (computed, ±1.2 kcal/mol per atom)

### CuLaTa2ClO7
Space group P4/mmm (No. 123), 12 atoms in the conventional cell
Cell: a = 3.855 Å, c = 11.728 Å
La ×1 at 0.5000 0.5000 0.0000; neighbours 12 O at 2.64–2.73 Å
Ta ×2 at 0.0000 0.0000 0.8081; neighbours 6 O at 1.78–2.25 Å
Cu ×1 at 0.0000 0.0000 0.5000; neighbours 2 O at 1.84 Å, 4 Cl at 2.73 Å
Cl ×1 at 0.5000 0.5000 0.5000; neighbours 4 Cu at 2.73 Å
O ×4 at 0.0000 0.5000 0.8458; neighbours 2 Ta at 1.98 Å, 2 La at 2.64 Å
O ×2 at 0.0000 0.0000 0.6566; neighbours 1 Ta at 1.78 Å, 1 Cu at 1.84 Å
O ×1 at 0.0000 0.0000 0.0000; neighbours 2 Ta at 2.25 Å, 4 La at 2.73 Å
Volume 174.3 Å³ per formula unit, formation energy −773 kcal/mol

### TaO3
Space group Pmc2_1 (No. 26), 8 atoms in the conventional cell
Cell: a = 3.748 Å, b = 5.579 Å, c = 5.568 Å
Ta ×2 at 0.5000 0.7720 0.4897; neighbours 6 O at 1.89–2.12 Å
O ×2 at 0.0000 0.3040 0.0035; neighbours 2 Ta at 1.92 Å
O ×2 at 0.5000 0.5463 0.7961; neighbours 2 Ta at 2.08–2.12 Å
O ×2 at 0.5000 0.9647 0.2107; neighbours 2 Ta at 1.89–1.92 Å
Volume 58.2 Å³ per formula unit, formation energy −212 kcal/mol

### PbZrO3
Space group Pm-3m (No. 221), 5 atoms in the conventional cell
Cell: a = 4.136 Å
Zr ×1 at 0.0000 0.0000 0.0000; neighbours 6 O at 2.07 Å
Pb ×1 at 0.5000 0.5000 0.5000; neighbours 12 O at 2.92 Å
O ×3 at 0.5000 0.0000 0.0000; neighbours 2 Zr at 2.07 Å, 4 Pb at 2.92 Å
Volume 70.7 Å³ per formula unit, formation energy −302 kcal/mol

### MgSn8P4O18
Space group P-1 (No. 2), 31 atoms in the conventional cell
Cell: a = 7.410 Å, b = 8.064 Å, c = 9.705 Å, α = 89.17 °, β = 72.65 °, γ = 62.74 °
Mg ×1 at 0.0000 0.5000 0.5000; neighbours 4 O at 2.15 Å
Sn ×2 at 0.1509 0.5891 0.0923; neighbours 4 O at 2.13–2.90 Å
Sn ×2 at 0.7250 0.0309 0.0884; neighbours 3 O at 2.09–2.17 Å
Sn ×2 at 0.6904 0.8170 0.4330; neighbours 2 O at 2.11–2.30 Å
Sn ×2 at 0.8037 0.1522 0.4328; neighbours 4 O at 2.07–2.53 Å
P ×2 at 0.4466 0.5405 0.3195; neighbours 4 O at 1.52–1.59 Å
P ×2 at 0.2183 0.2004 0.2010; neighbours 4 O at 1.52–1.56 Å
O ×2 at 0.2738 0.1928 0.0347; neighbours 1 P at 1.54 Å, 2 Sn at 2.17–2.90 Å
O ×2 at 0.5316 0.6721 0.3478; neighbours 1 P at 1.52 Å, 2 Sn at 2.30–2.53 Å
O ×2 at 0.3944 0.5649 0.1774; neighbours 1 P at 1.53 Å, 1 Sn at 2.13 Å
O ×2 at 0.4258 0.0865 0.2375; neighbours 1 P at 1.53 Å, 1 Sn at 2.10 Å
O ×2 at 0.0665 0.1184 0.2590; neighbours 1 P at 1.52 Å, 1 Sn at 2.07 Å
O ×2 at 0.6015 0.3324 0.3186; neighbours 1 P at 1.54 Å, 1 Sn at 2.13 Å
O ×2 at 0.2297 0.6048 0.4515; neighbours 1 P at 1.59 Å, 1 Sn at 2.15 Å, 1 Mg at 2.16 Å
O ×2 at 0.1074 0.4107 0.2692; neighbours 1 P at 1.56 Å, 1 Mg at 2.15 Å, 1 Sn at 2.27 Å
O ×2 at 0.8581 0.8343 0.2196; neighbours 3 Sn at 2.09–2.16 Å
Volume 487.0 Å³ per formula unit, formation energy −1393 kcal/mol

### Os3HC10ClO10
Space group P-1 (No. 2), 50 atoms in the conventional cell
Cell: a = 7.692 Å, b = 8.631 Å, c = 13.385 Å, α = 95.12 °, β = 102.88 °, γ = 109.95 °
H ×2 at 0.0319 0.9432 0.8722; neighbours 2 Os at 1.83 Å
Os ×2 at 0.9100 0.7227 0.8096; neighbours 1 H at 1.83 Å, 3 C at 1.88–1.94 Å, 1 Cl at 2.45 Å
Os ×2 at 0.6165 0.8234 0.7018; neighbours 4 C at 1.92–1.96 Å
Os ×2 at 0.0071 0.0496 0.7608; neighbours 1 H at 1.83 Å, 3 C at 1.87–1.94 Å, 1 Cl at 2.45 Å
C ×2 at 0.7740 0.6747 0.9107; neighbours 1 O at 1.15 Å, 1 Os at 1.88 Å
C ×2 at 0.1338 0.6860 0.8866; neighbours 1 O at 1.14 Å, 1 Os at 1.94 Å
C ×2 at 0.7747 0.5007 0.7330; neighbours 1 O at 1.14 Å, 1 Os at 1.90 Å
C ×2 at 0.6547 0.7287 0.5734; neighbours 1 O at 1.14 Å, 1 Os at 1.96 Å
C ×2 at 0.4936 0.9590 0.6316; neighbours 1 O at 1.14 Å, 1 Os at 1.92 Å
C ×2 at 0.6148 0.9203 0.8386; neighbours 1 O at 1.14 Å, 1 Os at 1.95 Å
C ×2 at 0.3957 0.6277 0.6951; neighbours 1 O at 1.15 Å, 1 Os at 1.92 Å
C ×2 at 0.9465 0.2045 0.8391; neighbours 1 O at 1.15 Å, 1 Os at 1.87 Å
C ×2 at 0.9549 0.1466 0.6399; neighbours 1 O at 1.14 Å, 1 Os at 1.91 Å
C ×2 at 0.2812 0.1792 0.8079; neighbours 1 O at 1.14 Å, 1 Os at 1.94 Å
Cl ×2 at 0.0722 0.8191 0.6762; neighbours 2 Os at 2.45 Å
O ×2 at 0.6895 0.6453 0.9716; neighbours 1 C at 1.15 Å
O ×2 at 0.2620 0.6589 0.9307; neighbours 1 C at 1.14 Å
O ×2 at 0.6962 0.3697 0.6833; neighbours 1 C at 1.14 Å
O ×2 at 0.6692 0.6692 0.4978; neighbours 1 C at 1.14 Å
O ×2 at 0.4209 0.0400 0.5901; neighbours 1 C at 1.14 Å
O ×2 at 0.6121 0.9760 0.9187; neighbours 1 C at 1.14 Å
O ×2 at 0.2656 0.5126 0.6952; neighbours 1 C at 1.15 Å
O ×2 at 0.9118 0.3004 0.8881; neighbours 1 C at 1.15 Å
O ×2 at 0.9218 0.2043 0.5680; neighbours 1 C at 1.14 Å
O ×2 at 0.4413 0.2593 0.8331; neighbours 1 C at 1.14 Å
Volume 400.4 Å³ per formula unit, formation energy −406 kcal/mol

### Na2SbAs
Space group P2_1/c (No. 14), 16 atoms in the conventional cell
Cell: a = 6.503 Å, b = 6.039 Å, c = 11.918 Å, β = 117.74 °
Na ×4 at 0.7443 0.3895 0.8360; neighbours 3 Sb at 3.10–3.20 Å, 3 As at 3.11–3.21 Å, 6 Na at 3.41–4.13 Å
Na ×4 at 0.7131 0.6646 0.5303; neighbours 3 As at 3.11–3.15 Å, 3 Sb at 3.19–3.26 Å, 6 Na at 3.21–4.13 Å
Sb ×4 at 0.8105 0.8955 0.7907; neighbours 2 As at 2.65–2.68 Å, 6 Na at 3.10–3.26 Å
As ×4 at 0.8000 0.1615 0.6084; neighbours 2 Sb at 2.65–2.68 Å, 6 Na at 3.11–3.21 Å
Volume 103.6 Å³ per formula unit, formation energy −38 kcal/mol

### KBeTmF6
Space group P2_1/m (No. 11), 18 atoms in the conventional cell
Cell: a = 6.254 Å, b = 5.768 Å, c = 6.889 Å, β = 112.88 °
K ×2 at 0.4307 0.7500 0.2929; neighbours 12 F at 2.71–3.11 Å
Tm ×2 at 0.1141 0.7500 0.6796; neighbours 8 F at 2.21–2.34 Å
Be ×2 at 0.7340 0.7500 0.9649; neighbours 4 F at 1.52–1.55 Å
F ×4 at 0.7288 0.5354 0.0971; neighbours 1 Be at 1.54 Å, 1 Tm at 2.21 Å, 2 K at 2.96 Å
F ×2 at 0.9515 0.7500 0.9164; neighbours 1 Be at 1.52 Å, 1 Tm at 2.23 Å, 1 K at 3.11 Å
F ×4 at 0.8206 0.5017 0.5383; neighbours 2 Tm at 2.23 Å, 2 K at 2.71–2.77 Å
F ×2 at 0.5129 0.7500 0.7582; neighbours 1 Be at 1.55 Å, 1 Tm at 2.34 Å, 3 K at 2.94–3.04 Å
Volume 114.5 Å³ per formula unit, formation energy −808 kcal/mol

### Ag2VAsO6
Space group P-1 (No. 2), 20 atoms in the conventional cell
Cell: a = 6.357 Å, b = 6.429 Å, c = 6.972 Å, α = 115.45 °, β = 91.34 °, γ = 90.52 °
V ×2 at 0.9184 0.8736 0.2714; neighbours 6 O at 1.62–2.29 Å
Ag ×2 at 0.6098 0.9055 0.7741; neighbours 4 O at 2.20–2.55 Å
Ag ×2 at 0.6235 0.3831 0.7074; neighbours 5 O at 2.26–2.69 Å
As ×2 at 0.8515 0.3398 0.1969; neighbours 4 O at 1.67–1.69 Å
O ×2 at 0.6225 0.3790 0.3201; neighbours 1 As at 1.67 Å, 3 Ag at 2.20–2.69 Å
O ×2 at 0.8119 0.2375 0.9305; neighbours 1 As at 1.69 Å, 1 V at 2.17 Å, 2 Ag at 2.30–2.43 Å
O ×2 at 0.9904 0.5897 0.2929; neighbours 1 As at 1.68 Å, 1 V at 1.95 Å, 1 Ag at 2.46 Å
O ×2 at 0.0008 0.1525 0.2455; neighbours 1 As at 1.68 Å, 1 V at 1.95 Å, 1 Ag at 2.51 Å
O ×2 at 0.2064 0.9952 0.4979; neighbours 2 V at 1.68–2.29 Å, 2 Ag at 2.50–2.55 Å
O ×2 at 0.7297 0.7746 0.0920; neighbours 1 V at 1.62 Å
Volume 128.6 Å³ per formula unit, formation energy −332 kcal/mol

* * *

# Relaxed crystal structure (±0.7 kcal/mol per atom)

LiSbP2O7
Space group P2_1 (No. 4), 22 atoms in the conventional cell
Cell: a = 4.710 Å, b = 8.862 Å, c = 7.276 Å, β = 107.07 °
Li ×2 at 0.5474 0.7814 0.8484
Sb ×2 at 0.5092 0.4297 0.7625
P ×2 at 0.8554 0.1112 0.9194
P ×2 at 0.0738 0.7428 0.4378
O ×2 at 0.2592 0.2499 0.5897
O ×2 at 0.2580 0.7080 0.6353
O ×2 at 0.6925 0.2590 0.9478
O ×2 at 0.6842 0.9730 0.9369
O ×2 at 0.8313 0.6158 0.9469
O ×2 at 0.8395 0.3923 0.6429
O ×2 at 0.8689 0.1135 0.7017
Volume 145.2 Å³ per formula unit, formation energy -581 kcal/mol